Relaxed crystal structures (calculated, ±0.05 eV per atom)

### GdErO3
Space group Amm2 (No. 38), 10 atoms in the conventional cell
Cell: a = 3.664 Å, b = 4.244 Å, c = 11.257 Å
Gd ×2 at 0.0000 0.5000 0.6560; neighbours 6 O at 2.30–2.38 Å
Er ×2 at 0.5000 0.0000 0.4674; neighbours 5 O at 2.12–2.21 Å
O ×2 at 0.0000 0.0000 0.5756; neighbours 2 Er at 2.20 Å, 2 Gd at 2.31 Å
O ×2 at 0.5000 0.0000 0.2791; neighbours 1 Er at 2.12 Å, 2 Gd at 2.30 Å
O ×2 at 0.5000 0.5000 0.5217; neighbours 2 Er at 2.21 Å, 2 Gd at 2.38 Å
Volume 87.5 Å³ per formula unit, formation energy -18.67 eV per formula unit

### GdErRh2
Space group Fm-3m (No. 225), 16 atoms in the conventional cell
Cell: a = 6.788 Å
Gd ×4 at 0.0000 0.0000 0.0000; neighbours 8 Rh at 2.94 Å, 6 Er at 3.39 Å, 12 Gd at 4.80 Å
Er ×4 at 0.5000 0.0000 0.0000; neighbours 8 Rh at 2.94 Å, 6 Gd at 3.39 Å
Rh ×8 at 0.2500 0.2500 0.2500; neighbours 4 Er at 2.94 Å, 4 Gd at 2.94 Å, 6 Rh at 3.39 Å
Volume 78.2 Å³ per formula unit, formation energy -3.32 eV per formula unit
Same arrangement of atoms: PmRh2Pb, ErPaTc2, CeAgCd2, PmAg2Tl

### Er5Ge4
Space group Pnma (No. 62), 36 atoms in the conventional cell
Cell: a = 7.502 Å, b = 14.446 Å, c = 7.577 Å
Er ×8 at 0.6228 0.1178 0.1609; neighbours 6 Ge at 2.83–2.98 Å, 11 Er at 3.38–4.57 Å
Er ×8 at 0.4719 0.0996 0.6777; neighbours 7 Ge at 2.93–3.55 Å, 11 Er at 3.44–4.37 Å
Er ×4 at 0.7889 0.2500 0.4992; neighbours 6 Ge at 2.90–3.07 Å, 8 Er at 3.38–3.55 Å
Ge ×8 at 0.7180 0.9559 0.9685; neighbours 8 Er at 2.83–3.55 Å
Ge ×4 at 0.4199 0.2500 0.3841; neighbours 1 Ge at 2.69 Å, 8 Er at 2.90–3.13 Å
Ge ×4 at 0.6675 0.2500 0.8630; neighbours 1 Ge at 2.69 Å, 8 Er at 2.90–3.17 Å
Volume 205.3 Å³ per formula unit, formation energy -8.71 eV per formula unit

### ErGe
Space group Cmcm (No. 63), 8 atoms in the conventional cell
Cell: a = 4.183 Å, b = 10.526 Å, c = 3.912 Å
Er ×4 at 0.0000 0.3618 0.7500; neighbours 7 Ge at 2.90–3.15 Å, 10 Er at 3.51–4.18 Å
Ge ×4 at 0.0000 0.0860 0.7500; neighbours 2 Ge at 2.67 Å, 7 Er at 2.90–3.15 Å
Volume 43.1 Å³ per formula unit, formation energy -1.94 eV per formula unit

### Er3Ge4
Space group Cmcm (No. 63), 28 atoms in the conventional cell
Cell: a = 3.998 Å, b = 10.491 Å, c = 14.058 Å
Er ×8 at 0.0000 0.3314 0.5969; neighbours 9 Ge at 2.93–3.73 Å, 9 Er at 3.67–4.46 Å
Er ×4 at 0.5000 0.4523 0.2500; neighbours 9 Ge at 2.84–3.55 Å, 8 Er at 3.67–4.00 Å
Ge ×8 at 0.0000 0.3793 0.3915; neighbours 3 Ge at 2.58–2.82 Å, 6 Er at 2.92–3.04 Å
Ge ×4 at 0.0000 0.2231 0.2500; neighbours 2 Ge at 2.58 Å, 7 Er at 2.84–3.13 Å
Ge ×4 at 0.5000 0.5000 0.0000; neighbours 4 Ge at 2.82 Å, 8 Er at 3.00–3.73 Å
Volume 147.4 Å³ per formula unit, formation energy -6.03 eV per formula unit

### Er2Ge3
Space group P-6m2 (No. 187), 5 atoms in the conventional cell
Cell: a = 4.304 Å, c = 6.966 Å
Er ×2 at 0.0000 0.0000 0.7320; neighbours 9 Ge at 2.96–3.11 Å, 8 Er at 3.23–4.30 Å
Ge ×1 at 0.3333 0.6667 0.0000; neighbours 3 Ge at 2.48 Å, 6 Er at 3.11 Å
Ge ×1 at 0.6667 0.3333 0.5000; neighbours 6 Er at 2.96 Å
Ge ×1 at 0.6667 0.3333 0.0000; neighbours 3 Ge at 2.48 Å, 6 Er at 3.11 Å
Volume 111.8 Å³ per formula unit, formation energy -2.67 eV per formula unit

Relaxed crystal structures (±5 kJ/mol per atom)

Er2Ge5
Space group Pmmn (No. 59), 14 atoms in the conventional cell
Cell: a = 3.870 Å, b = 3.982 Å, c = 18.138 Å
Er ×2; neighbours 10 Ge at 2.89–3.16 Å, 6 Er at 3.85–3.98 Å
Er ×2; neighbours 10 Ge at 2.91–3.21 Å, 6 Er at 3.85–3.98 Å
Ge ×2; neighbours 4 Ge at 2.78 Å, 4 Er at 2.99–3.05 Å
Ge ×2; neighbours 2 Ge at 2.54 Å, 6 Er at 2.89–3.21 Å
Ge ×2; neighbours 5 Ge at 2.48–2.78 Å, 2 Er at 2.94 Å
Ge ×2; neighbours 5 Ge at 2.48–2.78 Å, 2 Er at 2.96 Å
Ge ×2; neighbours 2 Ge at 2.54 Å, 6 Er at 2.91–3.16 Å
Volume 139.7 Å³ per formula unit, formation energy -394 kJ/mol

---

Er3Ge
Space group I4/mmm (No. 139), 8 atoms in the conventional cell
Cell: a = 4.410 Å, c = 10.042 Å
Er ×4; neighbours 12 Er at 3.12–4.41 Å, 4 Ge at 3.34 Å
Er ×2; neighbours 4 Ge at 3.12 Å, 12 Er at 3.34–4.41 Å
Ge ×2; neighbours 12 Er at 3.12–3.34 Å
Volume 97.7 Å³ per formula unit, formation energy -134 kJ/mol
Same arrangement of atoms: Tb3Bi, Hf3Pb, Y3Sn

---

ErGe3
Space group Cmcm (No. 63), 16 atoms in the conventional cell
Cell: a = 3.978 Å, b = 20.489 Å, c = 3.875 Å
Er ×4; neighbours 10 Ge at 2.91–3.20 Å, 6 Er at 3.88–3.98 Å
Ge ×4; neighbours 5 Ge at 2.48–2.78 Å, 2 Er at 2.95 Å
Ge ×4; neighbours 2 Ge at 2.54 Å, 6 Er at 2.91–3.20 Å
Ge ×4; neighbours 5 Ge at 2.48–2.78 Å, 2 Er at 2.94 Å
Volume 79.0 Å³ per formula unit, formation energy -194 kJ/mol

---

Er4Ni2InGe4
Space group C2/m (No. 12), 22 atoms in the conventional cell
Cell: a = 15.214 Å, b = 4.164 Å, c = 6.960 Å, β = 108.61 °
Er ×4; neighbours 5 Ge at 2.86–2.98 Å, 3 Ni at 3.00–3.34 Å, 2 In at 3.28 Å, 7 Er at 3.44–4.16 Å
Er ×4; neighbours 7 Ge at 2.92–3.33 Å, 3 Ni at 2.95–2.98 Å, 2 In at 3.34 Å, 6 Er at 3.56–4.16 Å
In ×2; neighbours 4 Ge at 2.84–3.02 Å, 8 Er at 3.28–3.34 Å
Ni ×4; neighbours 4 Ge at 2.39–2.51 Å, 6 Er at 2.95–3.34 Å
Ge ×4; neighbours 1 Ni at 2.39 Å, 1 Ge at 2.50 Å, 1 In at 2.84 Å, 6 Er at 2.86–3.10 Å
Ge ×4; neighbours 3 Ni at 2.41–2.51 Å, 6 Er at 2.93–3.33 Å, 1 In at 3.02 Å
Volume 208.9 Å³ per formula unit, formation energy -942 kJ/mol